# MMg2N2, M = Ca, Sr and Ba, space group P-3m1 (No. 164) (computed, ±1.2 kcal/mol per atom)

- CaMg2N2: a 3.528 Å, c 6.050 Å, M–N distance 2.60 Å, formation energy −109 kcal/mol
- SrMg2N2: a 3.607 Å, c 6.323 Å, M–N distance 2.73 Å, formation energy −99 kcal/mol
- BaMg2N2: a 3.677 Å, c 6.667 Å, M–N distance 2.88 Å, formation energy −85 kcal/mol

* * *

# Mg3T, T = Al, Ga, In and Tl, space group I4/mmm (No. 139) (±5 kJ/mol per atom)

compound: Mg3Al, Mg3Ga, Mg3In, Mg3Tl
a (Å): 4.384, 4.348, 4.481, 4.470
c (Å): 8.679, 8.664, 8.890, 8.988
volume per formula unit (Å³): 83.4, 81.9, 89.3, 89.8
T–Mg distance (Å): 3.08, 3.07, 3.16, 3.16
energy of formation (kJ/mol): 4, -25, -31, -24